## Lowest-energy products of mixtures of solids, 0 K (calculated, from a machine-learned potential)

Au2O3 + La2O3 ⟶ 2 LaAuO3   -42 ± 4 kcal/mol
CeO2 + In: no products of lower energy found
3 Tl2O + 2 Tb ⟶ 6 Tl + Tb2O3   -328 ± 5 kcal/mol